## Relaxed crystal structures (computed, machine-learned potential, ±3 kJ/mol per atom)

Na8ZnZr3Si5SO24
Space group P1 (No. 1), 126 atoms in the conventional cell
Cell: a = 9.111 Å, b = 9.131 Å, c = 22.027 Å, α = 90.61 °, β = 90.19 °, γ = 119.91 °
Na: neighbours 5 to 8 O at 2.23–3.03 Å
Zr: neighbours 6 O at 1.93–2.40 Å
Zn: neighbours 4 to 6 O at 1.93–2.28 Å
Si: neighbours 4 O at 1.59–1.67 Å
S: neighbours 4 O at 1.44–1.50 Å
O: neighbours 0 to 1 S at 1.44–1.50 Å, 0 to 1 Zn at 1.93–2.28 Å, 0 to 3 Na at 2.23–3.03 Å, 0 to 1 Si at 1.59–1.67 Å, 0 to 1 Zr at 1.93–2.40 Å
Volume 529.4 Å³ per formula unit, formation energy -11409 kJ/mol

---

Na14Zn4Zr4Si7S5O48
Space group P1 (No. 1), 246 atoms in the conventional cell
Cell: a = 9.058 Å, b = 15.598 Å, c = 21.963 Å, α = 90.98 °, β = 90.07 °, γ = 90.38 °
Na: neighbours 5 to 8 O at 2.24–3.04 Å
Zr: neighbours 6 O at 1.91–2.38 Å
Zn: neighbours 3 to 5 O at 1.89–2.32 Å
Si: neighbours 4 O at 1.59–1.69 Å
S: neighbours 4 O at 1.44–1.52 Å
O: neighbours 0 to 1 Si at 1.59–1.69 Å, 0 to 1 Zn at 1.89–2.32 Å, 0 to 4 Na at 2.24–3.04 Å, 0 to 1 S at 1.44–1.52 Å, 0 to 1 Zr at 1.91–2.38 Å
Volume 1034.1 Å³ per formula unit, formation energy -19891 kJ/mol

---

Na14Zn5Zr3Si6S6O48
Space group P1 (No. 1), 246 atoms in the conventional cell
Cell: a = 8.928 Å, b = 15.843 Å, c = 21.700 Å, α = 91.32 °, β = 90.35 °, γ = 90.01 °
Na: neighbours 5 to 9 O at 2.21–3.04 Å
Zr: neighbours 6 to 7 O at 1.94–2.47 Å
Zn: neighbours 3 to 5 O at 1.87–2.32 Å
Si: neighbours 4 O at 1.58–1.69 Å
S: neighbours 4 O at 1.43–1.52 Å
O: neighbours 0 to 1 Si at 1.58–1.69 Å, 0 to 1 Zn at 1.87–2.32 Å, 0 to 4 Na at 2.21–3.04 Å, 0 to 1 S at 1.43–1.52 Å, 0 to 1 Zr at 1.94–2.47 Å
Volume 1022.9 Å³ per formula unit, formation energy -18819 kJ/mol

---

Na6Zr4Si5SO24
Space group P1 (No. 1), 120 atoms in the conventional cell
Cell: a = 9.074 Å, b = 9.076 Å, c = 22.306 Å, α = 89.69 °, β = 89.90 °, γ = 60.03 °
Na: neighbours 6 to 8 O at 2.30–3.05 Å
Zr: neighbours 6 O at 1.96–2.36 Å
Si: neighbours 4 O at 1.61–1.64 Å
S: neighbours 4 O at 1.45–1.48 Å
O: neighbours 0 to 1 Si at 1.61–1.64 Å, 1 Zr at 1.96–2.36 Å, 0 to 3 Na at 2.30–3.05 Å, 0 to 1 S at 1.45–1.48 Å
Volume 530.4 Å³ per formula unit, formation energy -11526 kJ/mol